# Relaxed crystal structures (calculated, ±0.7 kcal/mol per atom)

### MnGa2Se4
Space group I-4 (No. 82), 14 atoms in the conventional cell
Cell: a = 5.656 Å, c = 10.764 Å
Mn ×2 at 0.5000 0.5000 0.5000
Ga ×2 at 0.0000 0.0000 0.5000
Ga ×2 at 0.0000 0.5000 0.7500
Se ×8 at 0.2702 0.7482 0.8641
Volume 172.2 Å³ per formula unit, formation energy -134 kcal/mol

---

### MnGa2Se4
Space group I-42m (No. 121), 14 atoms in the conventional cell
Cell: a = 5.436 Å, c = 11.571 Å
Mn ×2 at 0.0000 0.0000 0.5000
Ga ×4 at 0.0000 0.5000 0.2500
Se ×8 at 0.2275 0.2275 0.1239
Volume 171.0 Å³ per formula unit, formation energy -132 kcal/mol